## Crystal structures of BNF8 (calculated, ±1.5 kcal/mol)

1) P-42_1m, 120.5 Å³ per formula unit, relative energy 0.0 kcal/mol; a = 9.720 Å, c = 5.100 Å
   B: 4 F at 1.39 Å
   N: 4 F at 1.30 Å
   F: 0 to 1 N at 1.30 Å, 0 to 1 B at 1.39 Å

2) Pbcm, 120.1 Å³ per formula unit, relative energy 0.0 kcal/mol; a = 5.121 Å, b = 9.805 Å, c = 9.570 Å
   B: 4 F at 1.39 Å
   N: 4 F at 1.30 Å
   F: 0 to 1 N at 1.30 Å, 0 to 1 B at 1.39 Å

* * *

## Crystal structures of NaMg6BO7 (±7 meV/atom)

1) Cm, 149.6 Å³ per formula unit, relative energy 25 meV/atom; a = 6.161 Å, b = 6.114 Å, c = 7.941 Å, β = 90.5 °
   Na: 5 O at 2.16–2.44 Å
   Mg: 4 to 6 O at 1.95–2.36 Å
   B: 3 O at 1.47–1.52 Å
   O: 0 to 1 B at 1.47–1.52 Å, 4 to 6 Mg at 1.95–2.36 Å, 0 to 2 Na at 2.16–2.44 Å
2) Cm, 155.0 Å³ per formula unit, relative energy 0 meV/atom; a = 5.984 Å, b = 6.050 Å, c = 8.565 Å, β = 91.5 °
   Na: 6 O at 2.13–2.26 Å
   Mg: 4 to 6 O at 2.03–2.30 Å
   B: 3 O at 1.35–1.46 Å
   O: 2 to 6 Mg at 2.03–2.30 Å, 0 to 2 Na at 2.13–2.26 Å, 0 to 1 B at 1.35–1.46 Å
3) Cm, 155.7 Å³ per formula unit, relative energy 11 meV/atom; a = 5.967 Å, b = 6.037 Å, c = 8.652 Å, β = 92.0 °
   Na: 5 O at 2.12–2.26 Å
   Mg: 4 to 6 O at 1.97–2.58 Å
   B: 3 O at 1.35–1.46 Å
   O: 2 to 6 Mg at 1.97–2.58 Å, 0 to 2 Na at 2.12–2.26 Å, 0 to 1 B at 1.35–1.46 Å
4) Cm, 152.2 Å³ per formula unit, relative energy 36 meV/atom; a = 6.272 Å, b = 6.213 Å, c = 7.812 Å, β = 90.1 °
   Na: 6 O at 2.20–2.56 Å
   Mg: 4 to 6 O at 1.96–2.51 Å
   B: 4 O at 1.49–1.52 Å
   O: 0 to 1 B at 1.49–1.52 Å, 4 to 6 Mg at 1.96–2.51 Å, 0 to 2 Na at 2.20–2.56 Å

* * *

## Crystal structures of Na2B4O7

1) P-1, 130.1 Å³ per formula unit, energy above the lowest 0 meV/atom; a = 6.677 Å, b = 9.567 Å, c = 13.211 Å, α = 104.3 °, β = 91.6 °, γ = 106.3 °
   Na: 6 to 9 O at 2.25–3.02 Å
   B: 3 to 4 O at 1.34–1.53 Å
   O: 2 B at 1.34–1.53 Å, 1 to 3 Na at 2.25–3.02 Å
2) P-1, 144.3 Å³ per formula unit, energy above the lowest 8 meV/atom; a = 6.499 Å, b = 8.575 Å, c = 10.412 Å, α = 93.1 °, β = 94.8 °, γ = 90.5 °
   Na: 6 to 7 O at 2.25–2.98 Å
   B: 3 to 4 O at 1.30–1.49 Å
   O: 1 to 2 B at 1.30–1.49 Å, 1 to 3 Na at 2.25–2.98 Å
3) P3_221, 118.5 Å³ per formula unit, energy above the lowest 7 meV/atom; a = 7.616 Å, c = 21.235 Å
   Na: 8 O at 2.23–3.02 Å
   B: 3 to 4 O at 1.36–1.49 Å
   O: 2 B at 1.36–1.49 Å, 2 to 3 Na at 2.23–3.02 Å

* * *

## Relaxed crystal structures (±0.03 eV/atom)

Na5BS4O16
Space group P2_12_12_1 (No. 19), 104 atoms in the conventional cell
Cell: a = 8.461 Å, b = 9.218 Å, c = 16.645 Å
Na ×4; neighbours 6 O at 2.23–2.56 Å
Na ×4; neighbours 7 O at 2.30–2.96 Å
Na ×4; neighbours 6 O at 2.31–2.69 Å
Na ×4; neighbours 7 O at 2.24–3.00 Å
Na ×4; neighbours 6 O at 2.30–2.57 Å
B ×4; neighbours 4 O at 1.46 Å
S ×4; neighbours 4 O at 1.44–1.55 Å
S ×4; neighbours 4 O at 1.43–1.56 Å
S ×4; neighbours 4 O at 1.44–1.58 Å
S ×4; neighbours 4 O at 1.45–1.56 Å
O ×4; neighbours 1 S at 1.44 Å, 2 Na at 2.30–2.36 Å
O ×4; neighbours 1 S at 1.46 Å, 3 Na at 2.30–2.56 Å
O ×4; neighbours 1 S at 1.45 Å, 3 Na at 2.37–3.00 Å
O ×4; neighbours 1 S at 1.46 Å, 3 Na at 2.31–2.57 Å
O ×4; neighbours 1 S at 1.46 Å, 2 Na at 2.27–2.34 Å
O ×4; neighbours 1 S at 1.43 Å, 1 Na at 2.24 Å
O ×4; neighbours 1 S at 1.45 Å, 2 Na at 2.44–2.53 Å
O ×4; neighbours 1 S at 1.44 Å, 2 Na at 2.23–2.96 Å
O ×4; neighbours 1 S at 1.46 Å, 3 Na at 2.34–2.67 Å
O ×4; neighbours 1 S at 1.46 Å, 3 Na at 2.25–2.50 Å
O ×4; neighbours 1 S at 1.45 Å, 2 Na at 2.36–2.48 Å
O ×4; neighbours 1 S at 1.45 Å, 3 Na at 2.36–2.67 Å
O ×4; neighbours 1 B at 1.47 Å, 1 S at 1.55 Å, 1 Na at 2.33 Å
O ×4; neighbours 1 B at 1.46 Å, 1 S at 1.56 Å
O ×4; neighbours 1 B at 1.47 Å, 1 S at 1.58 Å, 1 Na at 2.46 Å
O ×4; neighbours 1 B at 1.47 Å, 1 S at 1.56 Å, 1 Na at 2.69 Å
Volume 324.6 Å³ per formula unit, formation energy -2.003 eV/atom

Na2BSbSO7
Space group P2_1/m (No. 11), 24 atoms in the conventional cell
Cell: a = 5.395 Å, b = 6.780 Å, c = 9.558 Å, β = 90.69 °
Na ×4; neighbours 5 O at 2.22–2.62 Å
B ×2; neighbours 3 O at 1.29–1.44 Å, 1 Sb at 2.50 Å
Sb ×2; neighbours 4 O at 1.98–2.27 Å, 1 B at 2.50 Å
S ×2; neighbours 4 O at 1.45–1.49 Å
O ×2; neighbours 1 B at 1.29 Å, 2 Na at 2.22 Å
O ×2; neighbours 1 B at 1.44 Å, 1 Sb at 1.98 Å, 2 Na at 2.31 Å
O ×2; neighbours 1 B at 1.44 Å, 1 Sb at 2.00 Å, 2 Na at 2.40 Å
O ×4; neighbours 1 S at 1.49 Å, 1 Sb at 2.27 Å, 1 Na at 2.62 Å
O ×2; neighbours 1 S at 1.47 Å
O ×2; neighbours 1 S at 1.45 Å, 2 Na at 2.40 Å
Volume 174.8 Å³ per formula unit, formation energy -1.963 eV/atom

* * *

## Relaxed crystal structures (±0.7 kcal/mol per atom)

### Na2Sm2B2O7
Space group P2_1/c (No. 14), 52 atoms in the conventional cell
Cell: a = 10.667 Å, b = 6.327 Å, c = 10.313 Å, β = 117.79 °
Na ×4 at 0.8906 0.7261 0.9524; neighbours 7 O at 2.33–3.01 Å
Na ×4 at 0.9767 0.0592 0.7401; neighbours 6 O at 2.33–2.60 Å
Sm ×4 at 0.4816 0.0407 0.6802; neighbours 8 O at 2.29–2.52 Å
Sm ×4 at 0.6878 0.4184 0.5907; neighbours 9 O at 2.29–3.13 Å
B ×4 at 0.8203 0.2531 0.9216; neighbours 3 O at 1.37–1.41 Å
B ×4 at 0.2888 0.3484 0.8503; neighbours 3 O at 1.35–1.39 Å
O ×4 at 0.3459 0.2430 0.7713; neighbours 1 B at 1.39 Å, 3 Sm at 2.43–2.62 Å, 1 Na at 2.50 Å
O ×4 at 0.6516 0.0405 0.5876; neighbours 1 B at 1.38 Å, 3 Sm at 2.41–2.50 Å
O ×4 at 0.8758 0.3528 0.8422; neighbours 1 B at 1.37 Å, 4 Na at 2.45–2.60 Å, 1 Sm at 2.46 Å
O ×4 at 0.4734 0.3781 0.5970; neighbours 4 Sm at 2.29–2.35 Å
O ×4 at 0.6723 0.2379 0.8651; neighbours 1 B at 1.41 Å, 4 Sm at 2.39–3.13 Å
O ×4 at 0.8182 0.7583 0.6337; neighbours 1 B at 1.35 Å, 4 Na at 2.33–3.01 Å, 1 Sm at 2.49 Å
O ×4 at 0.9001 0.3319 0.5579; neighbours 1 B at 1.37 Å, 4 Na at 2.36–2.99 Å, 1 Sm at 2.50 Å
Volume 153.9 Å³ per formula unit, formation energy -922 kcal/mol

### Na3SrB5O10
Space group P-1 (No. 2), 38 atoms in the conventional cell
Cell: a = 7.232 Å, b = 7.565 Å, c = 9.669 Å, α = 81.00 °, β = 70.65 °, γ = 61.66 °
Na ×2 at 0.7938 0.7184 0.5512; neighbours 5 O at 2.24–2.63 Å
Na ×2 at 0.1520 0.4978 0.8361; neighbours 7 O at 2.32–3.01 Å
Na ×2 at 0.7209 0.9861 0.8850; neighbours 6 O at 2.23–2.70 Å
Sr ×2 at 0.7870 0.0528 0.2247; neighbours 8 O at 2.45–2.76 Å
B ×2 at 0.8395 0.2498 0.4537; neighbours 3 O at 1.33–1.42 Å
B ×2 at 0.8616 0.3231 0.9193; neighbours 3 O at 1.32–1.40 Å
B ×2 at 0.5078 0.2285 0.6227; neighbours 3 O at 1.32–1.41 Å
B ×2 at 0.6142 0.6647 0.8636; neighbours 3 O at 1.31–1.40 Å
B ×2 at 0.6966 0.3748 0.7128; neighbours 4 O at 1.45–1.48 Å
O ×2 at 0.8298 0.2496 0.8113; neighbours 2 B at 1.38–1.48 Å, 1 Na at 2.40 Å, 1 Sr at 2.57 Å
O ×2 at 0.3346 0.1985 0.6435; neighbours 1 B at 1.32 Å, 2 Na at 2.24–2.68 Å, 1 Sr at 2.47 Å
O ×2 at 0.0133 0.7958 0.9977; neighbours 1 B at 1.32 Å, 3 Na at 2.43–3.01 Å, 2 Sr at 2.60–2.68 Å
O ×2 at 0.8416 0.3497 0.5615; neighbours 2 B at 1.39–1.47 Å, 2 Na at 2.32–2.63 Å
O ×2 at 0.4091 0.4115 0.2484; neighbours 2 B at 1.39–1.47 Å, 1 Na at 2.40 Å, 1 Sr at 2.76 Å
O ×2 at 0.4720 0.6862 0.2701; neighbours 2 B at 1.38–1.45 Å, 2 Na at 2.32–2.70 Å
O ×2 at 0.3200 0.8211 0.5109; neighbours 2 B at 1.41 Å, 1 Sr at 2.61 Å
O ×2 at 0.5041 0.1431 0.1041; neighbours 1 B at 1.31 Å, 2 Na at 2.23–2.28 Å, 1 Sr at 2.45 Å
O ×2 at 0.2315 0.4684 0.0647; neighbours 2 B at 1.40 Å, 2 Na at 2.42–2.51 Å
O ×2 at 0.0209 0.7796 0.6806; neighbours 1 B at 1.33 Å, 3 Na at 2.39–2.60 Å, 1 Sr at 2.69 Å
Volume 219.6 Å³ per formula unit, formation energy -1199 kcal/mol

### NaSr4B3O9
Space group Ia-3d (No. 230), 272 atoms in the conventional cell
Cell: a = 15.081 Å
Na ×16 at 0.1250 0.1250 0.1250; neighbours 6 O at 2.25 Å
Sr ×16 at 0.2500 0.2500 0.2500; neighbours 6 O at 2.56 Å
Sr ×48 at 0.0000 0.2500 0.2459; neighbours 8 O at 2.47–2.78 Å
B ×48 at 0.1250 0.8869 0.1369; neighbours 3 O at 1.36–1.39 Å
O ×48 at 0.9270 0.1250 0.3230; neighbours 1 B at 1.36 Å, 2 Sr at 2.47 Å
O ×96 at 0.4764 0.1161 0.3785; neighbours 1 B at 1.39 Å, 1 Na at 2.25 Å, 4 Sr at 2.56–2.78 Å
Volume 214.4 Å³ per formula unit, formation energy -1208 kcal/mol

### NaSrB5O9
Space group P2_1/c (No. 14), 64 atoms in the conventional cell
Cell: a = 6.463 Å, b = 13.938 Å, c = 7.967 Å, β = 106.86 °
Na ×4 at 0.0347 0.5845 0.3486; neighbours 8 O at 2.37–2.77 Å
Sr ×4 at 0.3985 0.2295 0.4389; neighbours 8 O at 2.50–2.84 Å
B ×4 at 0.9433 0.3566 0.1288; neighbours 4 O at 1.44–1.49 Å
B ×4 at 0.4059 0.0570 0.1635; neighbours 3 O at 1.33–1.40 Å
B ×4 at 0.3404 0.6125 0.7305; neighbours 4 O at 1.44–1.51 Å
B ×4 at 0.9127 0.2525 0.3738; neighbours 3 O at 1.36 Å
B ×4 at 0.2858 0.4506 0.2336; neighbours 3 O at 1.34–1.38 Å
O ×4 at 0.3313 0.1466 0.1433; neighbours 1 B at 1.33 Å, 2 Sr at 2.50–2.54 Å, 1 Na at 2.54 Å
O ×4 at 0.3714 0.5395 0.2907; neighbours 2 B at 1.38–1.40 Å, 1 Na at 2.43 Å
O ×4 at 0.4200 0.1247 0.7249; neighbours 2 B at 1.38–1.49 Å, 2 Sr at 2.68 Å
O ×4 at 0.0707 0.4422 0.1970; neighbours 2 B at 1.34–1.46 Å, 1 Na at 2.37 Å
O ×4 at 0.7305 0.4789 0.3548; neighbours 2 B at 1.38–1.45 Å, 2 Na at 2.47–2.57 Å
O ×4 at 0.9825 0.7247 0.7465; neighbours 2 B at 1.36–1.49 Å, 1 Sr at 2.56 Å, 1 Na at 2.77 Å
O ×4 at 0.7169 0.3732 0.1098; neighbours 2 B at 1.44 Å, 1 Sr at 2.55 Å
O ×4 at 0.2509 0.6917 0.6014; neighbours 2 B at 1.37–1.51 Å, 1 Na at 2.57 Å, 1 Sr at 2.62 Å
O ×4 at 0.0124 0.6712 0.0346; neighbours 2 B at 1.36–1.46 Å, 1 Na at 2.74 Å, 1 Sr at 2.84 Å
Volume 171.7 Å³ per formula unit, formation energy -1057 kcal/mol

* * *

## Isostructural Na2R2B2O7, R = Nd, Sm, Eu and Gd, P2_1/c (No. 14)

compound: Na2Nd2B2O7, Na2Sm2B2O7, Na2Eu2B2O7, Na2Gd2B2O7
a (Å): 10.734, 10.667, 10.644, 10.610
b (Å): 6.389, 6.327, 6.304, 6.282
c (Å): 10.384, 10.313, 10.286, 10.254
β (°): 117.8, 117.8, 117.8, 117.7
volume per formula unit (Å³): 157.4, 153.9, 152.7, 151.3
R–O distance (Å): 2.31, 2.29, 2.28, 2.27
formation energy (kcal/mol): -921, -922, -883, -925

* * *

## Crystal structures of Na5BS4O16 (±17 kJ/mol)

A) Pca2_1, 332.8 Å³ per formula unit, energy above the lowest 0.0 kJ/mol; a = 10.618 Å, b = 13.833 Å, c = 18.127 Å
   Na: 5 to 8 O at 2.23–3.02 Å
   B: 4 O at 1.45–1.50 Å
   S: 4 O at 1.43–1.58 Å
   O: 1 S at 1.43–1.58 Å, 0 to 3 Na at 2.23–3.02 Å, 0 to 1 B at 1.45–1.50 Å

B) P2_12_12_1, 324.6 Å³ per formula unit, energy above the lowest 5.2 kJ/mol; a = 8.461 Å, b = 9.218 Å, c = 16.645 Å
   Na: 6 to 7 O at 2.23–3.00 Å
   B: 4 O at 1.46 Å
   S: 4 O at 1.43–1.58 Å
   O: 1 S at 1.43–1.58 Å, 0 to 3 Na at 2.23–3.00 Å, 0 to 1 B at 1.46 Å